Relaxed crystal structures (computed, ±0.05 eV per atom)

### Cs2TeSO10
Space group P2_1 (No. 4), 56 atoms in the conventional cell
Cell: a = 12.131 Å, b = 7.594 Å, c = 12.338 Å, β = 110.82 °
Cs ×2 at 0.1360 0.4739 0.1156; neighbours 10 O at 2.97–4.01 Å
Cs ×2 at 0.3725 0.5056 0.8827; neighbours 11 O at 2.98–4.04 Å
Cs ×2 at 0.3920 0.0008 0.3766; neighbours 11 O at 3.03–3.60 Å
Cs ×2 at 0.1412 0.0453 0.6298; neighbours 12 O at 3.08–4.00 Å
Te ×2 at 0.2495 0.9781 0.9830; neighbours 6 O at 1.86–1.97 Å
Te ×2 at 0.7573 0.0097 0.4980; neighbours 6 O at 1.87–1.96 Å
S ×2 at 0.4927 0.5410 0.2388; neighbours 4 O at 1.44–1.51 Å
S ×2 at 0.9939 0.4647 0.7604; neighbours 4 O at 1.45–1.51 Å
O ×2 at 0.6995 0.7182 0.9918; neighbours 1 Te at 1.91 Å, 3 Cs at 2.98–4.04 Å
O ×2 at 0.7998 0.2448 0.0298; neighbours 1 Te at 1.86 Å, 2 Cs at 3.01–3.23 Å
O ×2 at 0.3902 0.6262 0.2482; neighbours 1 S at 1.44 Å, 2 Cs at 3.15–3.25 Å
O ×2 at 0.1008 0.4100 0.7436; neighbours 1 S at 1.45 Å, 2 Cs at 3.21 Å
O ×2 at 0.5213 0.8439 0.7728; neighbours 1 S at 1.51 Å, 3 Cs at 3.56–4.01 Å
O ×2 at 0.0129 0.1626 0.2290; neighbours 1 S at 1.51 Å, 1 Cs at 3.36 Å
O ×2 at 0.5929 0.5265 0.3528; neighbours 1 S at 1.50 Å, 2 Cs at 3.16–3.28 Å
O ×2 at 0.8879 0.4625 0.6503; neighbours 1 S at 1.50 Å, 2 Cs at 3.31–3.41 Å
O ×2 at 0.3467 0.3752 0.4513; neighbours 1 Te at 1.89 Å, 2 Cs at 3.10–3.27 Å
O ×2 at 0.1276 0.6433 0.5405; neighbours 1 Te at 1.92 Å, 2 Cs at 3.23–3.28 Å
O ×2 at 0.3574 0.6797 0.5074; neighbours 1 Te at 1.88 Å, 2 Cs at 3.03–3.17 Å
O ×2 at 0.1008 0.3620 0.4588; neighbours 1 Te at 1.96 Å, 2 Cs at 3.08–3.12 Å
O ×2 at 0.6749 0.8845 0.3629; neighbours 1 Te at 1.87 Å, 3 Cs at 3.02–3.60 Å
O ×2 at 0.8752 0.0854 0.6443; neighbours 1 Te at 1.95 Å, 2 Cs at 3.13–3.31 Å
O ×2 at 0.5286 0.6173 0.1484; neighbours 1 S at 1.45 Å, 3 Cs at 3.26–4.00 Å
O ×2 at 0.9739 0.3739 0.8549; neighbours 1 S at 1.45 Å, 2 Cs at 3.21–3.39 Å
O ×2 at 0.3844 0.9833 0.1273; neighbours 1 Te at 1.94 Å, 2 Cs at 3.00–3.05 Å
O ×2 at 0.1008 0.0106 0.8664; neighbours 1 Te at 1.88 Å, 2 Cs at 2.97–3.14 Å
O ×2 at 0.6664 0.4005 0.1126; neighbours 1 Te at 1.91 Å, 3 Cs at 3.04–3.77 Å
O ×2 at 0.7935 0.5706 0.8879; neighbours 1 Te at 1.97 Å, 2 Cs at 3.18–3.28 Å
Volume 265.6 Å³ per formula unit, formation energy −10.04 eV per formula unit

---

### K2CrF6
Space group I4/mmm (No. 139), 18 atoms in the conventional cell
Cell: a = 5.587 Å, c = 8.473 Å
K ×4 at 0.0000 0.5000 0.2500; neighbours 12 F at 2.81–2.90 Å
Cr ×2 at 0.0000 0.0000 0.0000; neighbours 6 F at 1.80–1.85 Å
F ×8 at 0.2272 0.2272 0.0000; neighbours 1 Cr at 1.80 Å, 4 K at 2.90 Å
F ×4 at 0.0000 0.0000 0.2185; neighbours 1 Cr at 1.85 Å, 4 K at 2.81 Å
Volume 132.2 Å³ per formula unit, formation energy −25.92 eV per formula unit

---

### NdY3
Space group Pm-3m (No. 221), 4 atoms in the conventional cell
Cell: a = 5.081 Å
Nd ×1 at 0.0000 0.0000 0.0000; neighbours 12 Y at 3.59 Å
Y ×3 at 0.0000 0.5000 0.5000; neighbours 8 Y at 3.59 Å, 4 Nd at 3.59 Å
Volume 131.1 Å³ per formula unit, formation energy 0.23 eV per formula unit

---

### Sr8V6O19
Space group C2 (No. 5), 66 atoms in the conventional cell
Cell: a = 5.471 Å, b = 27.828 Å, c = 5.470 Å, β = 90.18 °
Sr ×2 at 0.0000 0.5698 0.0000; neighbours 12 O at 2.69–2.84 Å
Sr ×2 at 0.5000 0.5688 0.5000; neighbours 12 O at 2.70–2.82 Å
Sr ×2 at 0.0000 0.9327 0.5000; neighbours 10 O at 2.60–2.73 Å
Sr ×2 at 0.5000 0.9326 0.0000; neighbours 10 O at 2.60–2.74 Å
Sr ×2 at 0.0000 0.7029 0.0000; neighbours 9 O at 2.45–2.75 Å
Sr ×2 at 0.5000 0.6990 0.5000; neighbours 9 O at 2.52–2.76 Å
Sr ×2 at 0.0000 0.7995 0.5000; neighbours 9 O at 2.44–2.75 Å
Sr ×2 at 0.5000 0.7984 0.0000; neighbours 9 O at 2.46–2.75 Å
V ×2 at 0.0000 0.8635 0.0000; neighbours 6 O at 1.95–2.01 Å
V ×2 at 0.5000 0.8519 0.5000; neighbours 5 O at 1.74–1.90 Å
V ×2 at 0.0000 0.6432 0.5000; neighbours 6 O at 1.91–2.04 Å
V ×2 at 0.5000 0.6394 0.0000; neighbours 6 O at 1.86–2.10 Å
V ×2 at 0.0000 0.5089 0.5000; neighbours 5 O at 1.69–1.90 Å
V ×2 at 0.0000 0.9975 0.0000; neighbours 6 O at 1.78–2.02 Å
O ×2 at 0.0000 0.7911 0.0000; neighbours 1 V at 2.01 Å, 5 Sr at 2.45–2.74 Å
O ×2 at 0.5000 0.7894 0.5000; neighbours 1 V at 1.74 Å, 5 Sr at 2.52–2.75 Å
O ×2 at 0.0000 0.7118 0.5000; neighbours 1 V at 1.91 Å, 5 Sr at 2.44–2.76 Å
O ×2 at 0.5000 0.7102 0.0000; neighbours 1 V at 1.97 Å, 5 Sr at 2.46–2.75 Å
O ×4 at 0.7405 0.8657 0.2591; neighbours 2 V at 1.90–2.01 Å, 4 Sr at 2.67–2.69 Å
O ×4 at 0.2591 0.8658 0.2593; neighbours 2 V at 1.90–2.00 Å, 4 Sr at 2.68–2.70 Å
O ×4 at 0.2474 0.6370 0.2537; neighbours 2 V at 1.92–1.96 Å, 4 Sr at 2.59–2.70 Å
O ×4 at 0.7403 0.6374 0.2399; neighbours 2 V at 1.86–2.01 Å, 4 Sr at 2.59–2.72 Å
O ×4 at 0.7400 0.9951 0.2602; neighbours 2 V at 1.90–2.02 Å, 4 Sr at 2.60–2.84 Å
O ×4 at 0.7405 0.9951 0.7402; neighbours 2 V at 1.90–2.01 Å, 4 Sr at 2.60–2.84 Å
O ×2 at 0.0000 0.9335 0.0000; neighbours 2 V at 1.78–1.95 Å, 4 Sr at 2.73 Å
O ×2 at 0.5000 0.5639 0.0000; neighbours 2 V at 1.85–2.10 Å, 4 Sr at 2.74 Å
O ×2 at 0.0000 0.5697 0.5000; neighbours 2 V at 1.69–2.04 Å, 4 Sr at 2.73 Å
Volume 416.4 Å³ per formula unit, formation energy −98.13 eV per formula unit